# Crystal structures (computed, machine-learned potential, ±0.05 eV/atom)

### BaEuHfZrO6
Space group F-43m (No. 216), 40 atoms in the conventional cell
Cell: a = 8.289 Å
Ba ×4; neighbours 12 O at 2.93 Å
Eu ×4; neighbours 12 O at 2.93 Å
Hf ×4; neighbours 6 O at 2.07 Å
Zr ×4; neighbours 6 O at 2.08 Å
O ×24; neighbours 1 Hf at 2.07 Å, 1 Zr at 2.08 Å, 2 Eu at 2.93 Å, 2 Ba at 2.93 Å
Volume 142.4 Å³ per formula unit, formation energy -3.668 eV/atom

---

### Mn12O5F19
Space group P1 (No. 1), 36 atoms in the conventional cell
Cell: a = 4.732 Å, b = 5.763 Å, c = 15.595 Å, α = 91.19 °, β = 90.69 °, γ = 90.80 °
Mn ×1; neighbours 1 O at 2.04 Å, 5 F at 2.06–2.52 Å
Mn ×1; neighbours 5 F at 2.01–2.21 Å, 1 O at 2.14 Å
Mn ×1; neighbours 2 O at 1.86–1.88 Å, 4 F at 1.99–2.13 Å
Mn ×1; neighbours 4 F at 2.08–2.17 Å, 2 O at 2.16–2.21 Å
Mn ×1; neighbours 6 F at 2.03–2.12 Å
Mn ×1; neighbours 5 F at 2.05–2.25 Å, 1 O at 2.06 Å
Mn ×1; neighbours 2 O at 1.83–1.97 Å, 4 F at 2.01–2.11 Å
Mn ×1; neighbours 6 F at 2.01–2.19 Å
Mn ×1; neighbours 2 O at 1.83–1.86 Å, 4 F at 2.07–2.14 Å
Mn ×1; neighbours 5 F at 2.02–2.15 Å, 1 O at 2.25 Å
Mn ×1; neighbours 1 O at 1.81 Å, 5 F at 1.93–2.12 Å
Mn ×1; neighbours 2 O at 1.80–2.00 Å, 4 F at 2.03–2.08 Å
O ×1; neighbours 3 Mn at 1.80–2.21 Å
O ×1; neighbours 3 Mn at 1.83–2.25 Å
O ×1; neighbours 3 Mn at 1.81–2.04 Å
O ×1; neighbours 3 Mn at 1.83–2.16 Å
O ×1; neighbours 3 Mn at 1.86–2.14 Å
F ×1; neighbours 3 Mn at 2.06–2.10 Å
F ×1; neighbours 3 Mn at 2.01–2.12 Å
F ×1; neighbours 3 Mn at 1.99–2.23 Å
F ×1; neighbours 3 Mn at 2.02–2.13 Å
F ×1; neighbours 3 Mn at 2.03–2.14 Å
F ×1; neighbours 3 Mn at 2.03–2.21 Å
F ×1; neighbours 3 Mn at 2.02–2.06 Å
F ×1; neighbours 3 Mn at 2.08–2.12 Å
F ×1; neighbours 3 Mn at 2.05–2.09 Å
F ×1; neighbours 3 Mn at 2.09–2.12 Å
F ×1; neighbours 3 Mn at 2.01–2.11 Å
F ×1; neighbours 3 Mn at 2.07–2.12 Å
F ×1; neighbours 3 Mn at 2.00–2.11 Å
F ×1; neighbours 3 Mn at 2.04–2.19 Å
F ×1; neighbours 3 Mn at 2.02–2.12 Å
F ×1; neighbours 3 Mn at 1.93–2.52 Å
F ×1; neighbours 3 Mn at 2.03–2.25 Å
F ×1; neighbours 3 Mn at 2.01–2.10 Å
F ×1; neighbours 3 Mn at 2.03–2.17 Å
Volume 425.1 Å³ per formula unit, formation energy -2.662 eV/atom

---

### PrCuSi
Space group P6_3/mmc (No. 194), 6 atoms in the conventional cell
Cell: a = 4.206 Å, c = 7.894 Å
Pr ×2; neighbours 6 Cu at 3.13 Å, 6 Si at 3.13 Å, 8 Pr at 3.95–4.21 Å
Cu ×2; neighbours 3 Si at 2.43 Å, 6 Pr at 3.13 Å
Si ×2; neighbours 3 Cu at 2.43 Å, 6 Pr at 3.13 Å
Volume 60.5 Å³ per formula unit, formation energy -0.669 eV/atom

---

# Crystal structure

Mn3SiN4
Space group Pmn2_1 (No. 31), 16 atoms in the conventional cell
Cell: a = 6.856 Å, b = 5.959 Å, c = 4.161 Å
Mn ×4 at 0.2481 0.6666 0.3874; neighbours 5 N at 1.98–2.13 Å
Mn ×2 at 0.0000 0.8378 0.8880; neighbours 5 N at 2.00–2.13 Å
Si ×2 at 0.5000 0.8311 0.9266; neighbours 4 N at 1.76–1.80 Å
N ×4 at 0.2200 0.3184 0.3784; neighbours 1 Si at 1.76 Å, 4 Mn at 2.06–2.13 Å
N ×2 at 0.0000 0.8752 0.3793; neighbours 1 Si at 1.76 Å, 4 Mn at 2.06–2.13 Å
N ×2 at 0.0000 0.1722 0.8593; neighbours 1 Si at 1.80 Å, 3 Mn at 1.98–2.00 Å
Volume 85.0 Å³ per formula unit, formation energy −0.509 eV/atom